Crystal structures (calculated, ±3 kJ/mol per atom)

NaV6O14
Space group Cm (No. 8), 42 atoms in the conventional cell
Cell: a = 15.678 Å, b = 3.540 Å, c = 10.375 Å, β = 108.39 °
Na ×2 at 0.4999 0.5000 0.4034; neighbours 7 O at 2.39–2.59 Å
V ×2 at 0.1460 0.0000 0.1324; neighbours 5 O at 1.60–2.16 Å
V ×2 at 0.3505 0.5000 0.8712; neighbours 5 O at 1.59–2.12 Å
V ×2 at 0.2951 0.0000 0.4268; neighbours 5 O at 1.60–1.98 Å
V ×2 at 0.2073 0.5000 0.5745; neighbours 5 O at 1.61–2.00 Å
V ×2 at 0.3439 0.0000 0.1090; neighbours 6 O at 1.61–2.56 Å
V ×2 at 0.1551 0.5000 0.8946; neighbours 6 O at 1.58–2.47 Å
O ×2 at 0.0988 0.0000 0.2483; neighbours 1 V at 1.60 Å, 1 Na at 2.56 Å
O ×2 at 0.3998 0.5000 0.7587; neighbours 1 V at 1.59 Å
O ×2 at 0.2546 0.5000 0.4182; neighbours 3 V at 1.87–1.98 Å
O ×2 at 0.2547 0.0000 0.5834; neighbours 3 V at 1.91 Å
O ×2 at 0.4024 0.0000 0.4732; neighbours 1 V at 1.60 Å, 2 Na at 2.59 Å
O ×2 at 0.0994 0.5000 0.5116; neighbours 1 V at 1.61 Å, 2 Na at 2.39 Å
O ×2 at 0.4377 0.0000 0.2311; neighbours 1 V at 1.61 Å, 2 Na at 2.49 Å
O ×2 at 0.0629 0.5000 0.7758; neighbours 1 V at 1.58 Å
O ×2 at 0.1193 0.5000 0.0634; neighbours 3 V at 1.91–2.00 Å
O ×2 at 0.3782 0.0000 0.9399; neighbours 3 V at 1.91–1.99 Å
O ×2 at 0.2611 0.0000 0.2260; neighbours 3 V at 1.76–2.04 Å
O ×2 at 0.2351 0.5000 0.7759; neighbours 3 V at 1.77–2.02 Å
O ×2 at 0.3114 0.5000 0.0487; neighbours 4 V at 1.89–2.47 Å
O ×2 at 0.1818 0.0000 0.9478; neighbours 4 V at 1.86–2.56 Å
Volume 273.2 Å³ per formula unit, formation energy −4809 kJ/mol

---

NaVO2
Space group P-3m1 (No. 164), 4 atoms in the conventional cell
Cell: a = 2.961 Å, c = 5.536 Å
Na ×1 at 0.0000 0.0000 0.5000; neighbours 6 O at 2.39 Å
V ×1 at 0.0000 0.0000 0.0000; neighbours 6 O at 2.03 Å
O ×2 at 0.6667 0.3333 0.1992; neighbours 3 V at 2.03 Å, 3 Na at 2.39 Å
Volume 42.0 Å³ per formula unit, formation energy −889 kJ/mol

---

Na4VO4
Space group P-1 (No. 2), 18 atoms in the conventional cell
Cell: a = 5.704 Å, b = 5.715 Å, c = 8.518 Å, α = 85.98 °, β = 70.95 °, γ = 68.68 °
Na ×2 at 0.9562 0.2679 0.5657; neighbours 5 O at 2.33–2.43 Å
Na ×2 at 0.4499 0.7626 0.6036; neighbours 5 O at 2.34–2.48 Å
Na ×2 at 0.2115 0.2637 0.1799; neighbours 4 O at 2.32–2.34 Å
Na ×2 at 0.2268 0.7546 0.0138; neighbours 4 O at 2.28–2.33 Å
V ×2 at 0.5973 0.7183 0.2436; neighbours 4 O at 1.78–1.81 Å
O ×2 at 0.6788 0.0262 0.6242; neighbours 1 V at 1.81 Å, 5 Na at 2.33–2.39 Å
O ×2 at 0.1955 0.4801 0.6416; neighbours 1 V at 1.81 Å, 5 Na at 2.32–2.48 Å
O ×2 at 0.4368 0.5243 0.1987; neighbours 1 V at 1.80 Å, 5 Na at 2.33–2.43 Å
O ×2 at 0.7801 0.8564 0.0788; neighbours 1 V at 1.78 Å, 3 Na at 2.28–2.33 Å
Volume 122.1 Å³ per formula unit, formation energy −1801 kJ/mol

---

NaV2O4
Space group P1 (No. 1), 14 atoms in the conventional cell
Cell: a = 4.953 Å, b = 5.922 Å, c = 6.490 Å, α = 116.72 °, β = 103.04 °, γ = 90.00 °
Na ×1 at 0.7521 0.6997 0.0009; neighbours 6 O at 2.29–2.71 Å
Na ×1 at 0.2479 0.3146 0.9989; neighbours 6 O at 2.32–2.72 Å
V ×1 at 0.2542 0.8748 0.4991; neighbours 6 O at 1.96–2.06 Å, 2 V at 2.79–2.86 Å
V ×1 at 0.7621 0.6169 0.4920; neighbours 6 O at 1.84–2.01 Å, 2 V at 2.79–2.86 Å
V ×1 at 0.2458 0.3759 0.5011; neighbours 6 O at 1.96–2.06 Å, 2 V at 2.79–2.86 Å
V ×1 at 0.7377 0.1247 0.5078; neighbours 6 O at 1.84–2.01 Å, 2 V at 2.79–2.86 Å
O ×1 at 0.0110 0.5313 0.3034; neighbours 3 V at 1.84–2.06 Å, 2 Na at 2.39–2.67 Å
O ×1 at 0.4890 0.2250 0.6964; neighbours 3 V at 1.84–2.06 Å, 2 Na at 2.38–2.71 Å
O ×1 at 0.9686 0.4670 0.6892; neighbours 3 V at 1.96–2.01 Å, 2 Na at 2.37–2.67 Å
O ×1 at 0.5315 0.7806 0.3111; neighbours 3 V at 1.96–2.01 Å, 2 Na at 2.37–2.72 Å
O ×1 at 0.4791 0.7086 0.6703; neighbours 3 V at 1.94–1.98 Å, 1 Na at 2.29 Å
O ×1 at 0.0210 0.0408 0.3298; neighbours 3 V at 1.94–1.98 Å, 1 Na at 2.29 Å
O ×1 at 0.5300 0.2814 0.3200; neighbours 3 V at 1.96–1.99 Å, 1 Na at 2.32 Å
O ×1 at 0.9700 0.9588 0.6801; neighbours 3 V at 1.96–1.99 Å, 1 Na at 2.33 Å
Volume 82.3 Å³ per formula unit, formation energy −1637 kJ/mol